Relaxed crystal structures (computed, from a machine-learned potential, ±0.05 eV per atom)

### Mg24Dy5
Space group I-43m (No. 217), 58 atoms in the conventional cell
Cell: a = 11.214 Å
Dy ×8 at 0.6867 0.3133 0.3133; neighbours 15 Mg at 3.22–3.64 Å, 1 Dy at 3.63 Å
Dy ×2 at 0.5000 0.5000 0.5000; neighbours 12 Mg at 3.46 Å, 4 Dy at 3.63 Å
Mg ×24 at 0.3558 0.3558 0.9677; neighbours 11 Mg at 2.95–3.42 Å, 2 Dy at 3.22–3.64 Å
Mg ×24 at 0.4099 0.4099 0.2192; neighbours 8 Mg at 2.86–3.42 Å, 4 Dy at 3.45–3.56 Å
Volume 705.1 Å³ per formula unit, formation energy -1.67 eV per formula unit
Same arrangement of atoms: Sc5Re24, Mg24Y5, Hf5Re24, Mg24Tb5

---

### Ho3Co4Ge13
Space group Pm-3n (No. 223), 40 atoms in the conventional cell
Cell: a = 8.682 Å
Ho ×6 at 0.0000 0.5000 0.7500; neighbours 12 Ge at 3.06 Å, 4 Co at 3.07 Å, 2 Ho at 4.34 Å
Co ×8 at 0.7500 0.2500 0.7500; neighbours 6 Ge at 2.38 Å, 3 Ho at 3.07 Å
Ge ×2 at 0.5000 0.5000 0.5000
Ge ×24 at 0.8047 0.3476 0.5000; neighbours 2 Co at 2.38 Å, 1 Ge at 2.65 Å, 3 Ho at 3.06 Å
Volume 327.2 Å³ per formula unit, formation energy -8.73 eV per formula unit
Same arrangement of atoms: Pr3Ru4Ge13, Y3Co4Ge13, Lu3Ir4Ge13, Sm3Os4Ge13

---

### NaMg14LaO16
Space group Pmmm (No. 47), 32 atoms in the conventional cell
Cell: a = 4.345 Å, b = 8.579 Å, c = 8.693 Å
Na ×1 at 0.5000 0.0000 0.5000; neighbours 6 O at 2.09–2.29 Å
La ×1 at 0.5000 0.0000 0.0000; neighbours 6 O at 2.17–2.33 Å
Mg ×1 at 0.5000 0.5000 0.0000; neighbours 6 O at 1.96–2.18 Å
Mg ×1 at 0.5000 0.5000 0.5000; neighbours 6 O at 1.99–2.17 Å
Mg ×2 at 0.0000 0.0000 0.2736; neighbours 6 O at 1.97–2.38 Å
Mg ×2 at 0.0000 0.5000 0.2550; neighbours 6 O at 2.13–2.22 Å
Mg ×2 at 0.0000 0.2676 0.0000; neighbours 6 O at 1.99–2.30 Å
Mg ×2 at 0.0000 0.2496 0.5000; neighbours 6 O at 2.14–2.18 Å
Mg ×4 at 0.5000 0.2571 0.2641; neighbours 6 O at 2.05–2.30 Å
O ×2 at 0.5000 0.2718 0.0000; neighbours 5 Mg at 1.96–2.30 Å, 1 La at 2.33 Å
O ×2 at 0.5000 0.2675 0.5000; neighbours 5 Mg at 1.99–2.18 Å, 1 Na at 2.29 Å
O ×4 at 0.0000 0.2501 0.2489; neighbours 6 Mg at 2.14–2.18 Å
O ×1 at 0.0000 0.0000 0.0000; neighbours 2 La at 2.17 Å, 4 Mg at 2.30–2.38 Å
O ×1 at 0.0000 0.0000 0.5000; neighbours 4 Mg at 1.97–2.14 Å, 2 Na at 2.17 Å
O ×1 at 0.0000 0.5000 0.0000; neighbours 6 Mg at 1.99–2.22 Å
O ×1 at 0.0000 0.5000 0.5000; neighbours 6 Mg at 2.13–2.17 Å
O ×2 at 0.5000 0.0000 0.2601; neighbours 1 Na at 2.09 Å, 4 Mg at 2.18–2.21 Å, 1 La at 2.26 Å
O ×2 at 0.5000 0.5000 0.2512; neighbours 6 Mg at 2.09–2.18 Å
Volume 324.0 Å³ per formula unit, formation energy -94.49 eV per formula unit

* * *

MgDy4X in F-43m (No. 216): X = Co, Rh and Ir (±0.05 eV/atom)

compound  a (Å)   volume per formula unit (Å³)  X–Dy distance (Å)  energy of formation (eV/atom)
MgDy4Co   13.469  152.7                         2.74               -0.143
MgDy4Rh   13.595  157.0                         2.79               -0.379
MgDy4Ir   13.628  158.2                         2.79               -0.402

* * *

Relaxed crystal structures

### MgDy4Ni
Space group F-43m (No. 216), 96 atoms in the conventional cell
Cell: a = 13.512 Å
Dy ×16 at 0.0961 0.5961 0.0961; neighbours 3 Ni at 2.77 Å, 3 Mg at 3.46 Å, 9 Dy at 3.48–3.67 Å
Dy ×24 at 0.9375 0.7500 0.2500; neighbours 2 Ni at 2.78 Å, 2 Mg at 3.50 Å, 10 Dy at 3.58–3.64 Å
Dy ×24 at 0.8146 0.0000 0.0000; neighbours 2 Mg at 3.26 Å, 2 Ni at 3.47 Å, 10 Dy at 3.48–3.59 Å
Mg ×16 at 0.3296 0.8296 0.3296; neighbours 3 Mg at 3.04 Å, 9 Dy at 3.26–3.50 Å
Ni ×16 at 0.3917 0.3917 0.3917; neighbours 9 Dy at 2.77–3.47 Å
Volume 154.2 Å³ per formula unit, formation energy -0.203 eV/atom
Same arrangement of atoms: Ho4CoCd, Er4NiCd, Tb4NiCd, Er4IrIn

### MgDy6Sb10O24
Space group R3m (No. 160), 123 atoms in the conventional cell
Cell: a = 15.163 Å, c = 9.551 Å
Dy ×18 at 0.2505 0.2527 0.4995; neighbours 8 O at 2.23–2.67 Å
Mg ×3 at 0.0000 0.0000 0.9998
Sb ×3 at 0.0000 0.0000 0.5166; neighbours 3 O at 2.00 Å
Sb ×9 at 0.0947 0.1894 0.1965; neighbours 4 O at 1.95–2.25 Å
Sb ×9 at 0.9069 0.8138 0.7993; neighbours 4 O at 1.95–2.19 Å
Sb ×9 at 0.8372 0.1628 0.1666; neighbours 3 O at 2.00–2.01 Å
O ×9 at 0.0677 0.1355 0.4197; neighbours 2 Sb at 2.00–2.25 Å, 2 Dy at 2.55 Å
O ×9 at 0.1710 0.8290 0.5379; neighbours 1 Sb at 1.95 Å, 2 Dy at 2.25 Å
O ×9 at 0.2033 0.1016 0.5956; neighbours 1 Sb at 1.96 Å, 2 Dy at 2.23 Å
O ×18 at 0.2341 0.9686 0.2675; neighbours 1 Sb at 1.95 Å, 2 Dy at 2.24 Å
O ×9 at 0.3565 0.1782 0.3732; neighbours 2 Sb at 2.01–2.18 Å, 2 Dy at 2.67 Å
O ×18 at 0.0268 0.7754 0.7708; neighbours 2 Sb at 2.00–2.19 Å, 2 Dy at 2.57–2.62 Å
Volume 634.1 Å³ per formula unit, formation energy -2.353 eV/atom

### MgDy2TiO6
Space group P2_1/c (No. 14), 20 atoms in the conventional cell
Cell: a = 5.284 Å, b = 5.573 Å, c = 9.238 Å, β = 124.58 °
Dy ×4 at 0.2308 0.0657 0.2483; neighbours 9 O at 2.23–3.19 Å
Mg ×2 at 0.0000 0.5000 0.0000; neighbours 6 O at 2.05–2.07 Å
Ti ×2 at 0.5000 0.5000 0.5000; neighbours 6 O at 1.95–1.97 Å
O ×4 at 0.3665 0.4588 0.2564; neighbours 1 Ti at 1.95 Å, 1 Mg at 2.05 Å, 3 Dy at 2.23–3.19 Å
O ×4 at 0.2544 0.7955 0.4400; neighbours 1 Ti at 1.97 Å, 1 Mg at 2.06 Å, 3 Dy at 2.27–2.72 Å
O ×4 at 0.1466 0.3112 0.4458; neighbours 1 Ti at 1.95 Å, 1 Mg at 2.07 Å, 3 Dy at 2.27–2.66 Å
Volume 112.0 Å³ per formula unit, formation energy -3.623 eV/atom

### MgDy2Pd2
Space group P4/mbm (No. 127), 10 atoms in the conventional cell
Cell: a = 7.617 Å, c = 3.739 Å
Dy ×4 at 0.6672 0.1672 0.5000; neighbours 6 Pd at 2.85–2.96 Å, 4 Mg at 3.40 Å, 7 Dy at 3.60–4.01 Å
Mg ×2 at 0.5000 0.5000 0.0000; neighbours 4 Pd at 2.97 Å, 8 Dy at 3.40 Å
Pd ×4 at 0.1329 0.6329 0.0000; neighbours 6 Dy at 2.85–2.96 Å, 1 Pd at 2.86 Å, 2 Mg at 2.97 Å
Volume 108.5 Å³ per formula unit, formation energy -0.777 eV/atom
Same arrangement of atoms: MgSm2Ni2, MgDy2Cu2, La2Rh2Cd, MgPr2Ni2

### MgDyPd
Space group P-62m (No. 189), 9 atoms in the conventional cell
Cell: a = 7.388 Å, c = 4.023 Å
Dy ×3 at 0.0000 0.4130 0.0000; neighbours 5 Pd at 3.00–3.05 Å, 6 Mg at 3.23–3.33 Å, 6 Dy at 3.86–4.02 Å
Mg ×3 at 0.0000 0.7556 0.5000; neighbours 4 Pd at 2.70–2.85 Å, 2 Mg at 3.13 Å, 6 Dy at 3.23–3.33 Å
Pd ×2 at 0.3333 0.6667 0.5000; neighbours 3 Mg at 2.85 Å, 6 Dy at 3.00 Å
Pd ×1 at 0.0000 0.0000 0.0000; neighbours 6 Mg at 2.70 Å, 3 Dy at 3.05 Å
Volume 63.4 Å³ per formula unit, formation energy -0.688 eV/atom
Same arrangement of atoms: DyCuCd, MgErPd, PrAuIn, SmIrSn

### MgDy4Rh
Space group F-43m (No. 216), 96 atoms in the conventional cell
Cell: a = 13.595 Å
Dy ×24 at 0.7500 0.2500 0.4357; neighbours 2 Mg at 3.28 Å, 2 Rh at 3.49 Å, 10 Dy at 3.49–3.61 Å
Dy ×16 at 0.6534 0.6534 0.3466; neighbours 3 Rh at 2.80 Å, 3 Mg at 3.47 Å, 9 Dy at 3.49–3.72 Å
Dy ×24 at 0.1879 0.5000 0.5000; neighbours 2 Rh at 2.79 Å, 2 Mg at 3.51 Å, 10 Dy at 3.61–3.65 Å
Mg ×16 at 0.5797 0.5797 0.5797; neighbours 3 Mg at 3.06 Å, 9 Dy at 3.28–3.51 Å
Rh ×16 at 0.3588 0.8588 0.6412; neighbours 9 Dy at 2.79–3.49 Å
Volume 157.0 Å³ per formula unit, formation energy -0.379 eV/atom
Same arrangement of atoms: Tm4RhIn, MgDy4Ru, MgTb4Co, MgLa4Co

### MgDy2S4
Space group Pnma (No. 62), 28 atoms in the conventional cell
Cell: a = 13.413 Å, b = 7.858 Å, c = 6.467 Å
Dy ×4 at 0.5000 0.0000 0.5000; neighbours 6 S at 2.69–2.75 Å
Dy ×4 at 0.7288 0.7500 0.9900; neighbours 6 S at 2.71–2.80 Å
Mg ×4 at 0.5980 0.2500 0.9198; neighbours 4 S at 2.37–2.47 Å
S ×8 at 0.6712 0.0098 0.7337; neighbours 1 Mg at 2.44 Å, 3 Dy at 2.74–2.80 Å
S ×4 at 0.5682 0.7500 0.2432; neighbours 1 Mg at 2.47 Å, 3 Dy at 2.71–2.73 Å
S ×4 at 0.5909 0.2500 0.2865; neighbours 1 Mg at 2.37 Å, 3 Dy at 2.69–2.75 Å
Volume 170.4 Å³ per formula unit, formation energy -2.174 eV/atom

### MgDy2S4
Space group Fd-3m (No. 227), 56 atoms in the conventional cell, origin choice 2
Cell: a = 11.084 Å
Dy ×16 at 0.2500 0.0000 0.7500; neighbours 6 S at 2.72 Å
Mg ×8 at 0.3750 0.8750 0.3750; neighbours 4 S at 2.48 Å
S ×32 at 0.2543 0.7543 0.7543; neighbours 1 Mg at 2.48 Å, 3 Dy at 2.72 Å
Volume 170.2 Å³ per formula unit, formation energy -2.178 eV/atom
Same arrangement of atoms: Fe2SiO4, CuCr2O4, CdLu2Se4, MnV2O4